# Relaxed crystal structure (computed, ±0.7 kcal/mol per atom)

Li4Co3MnO8
Space group P-1 (No. 2), 16 atoms in the conventional cell
Cell: a = 4.882 Å, b = 4.956 Å, c = 5.680 Å, α = 90.73 °, β = 91.07 °, γ = 108.61 °
Li ×1 at 0.0000 0.5000 0.0000; neighbours 6 O at 1.98–2.10 Å
Li ×2 at 0.5096 0.5014 0.2423; neighbours 6 O at 2.05–2.22 Å
Li ×1 at 0.0000 0.5000 0.5000; neighbours 6 O at 2.05–2.16 Å
Mn ×1 at 0.5000 0.0000 0.5000; neighbours 6 O at 1.91–2.12 Å
Co ×2 at 0.9981 0.9962 0.7527; neighbours 6 O at 1.91–1.95 Å
Co ×1 at 0.5000 0.0000 0.0000; neighbours 6 O at 1.90–1.93 Å
O ×2 at 0.2406 0.7622 0.7682; neighbours 2 Co at 1.91 Å, 3 Li at 1.98–2.07 Å, 1 Mn at 2.12 Å
O ×2 at 0.7623 0.7864 0.9964; neighbours 3 Co at 1.90 Å, 3 Li at 2.08–2.11 Å
O ×2 at 0.2661 0.7826 0.2465; neighbours 1 Mn at 1.91 Å, 2 Co at 1.93 Å, 3 Li at 2.08–2.16 Å
O ×2 at 0.7670 0.7786 0.4931; neighbours 2 Co at 1.93–1.95 Å, 1 Mn at 1.95 Å, 3 Li at 2.05–2.22 Å
Volume 130.2 Å³ per formula unit, formation energy -683 kcal/mol